Polymorphs of BaMg6Al (computed, ±7 meV/atom)

1) Amm2, 216.6 Å³ per formula unit, relative energy 58 meV/atom; a = 4.917 Å, b = 6.229 Å, c = 14.147 Å
   Ba (0.000, 0.000, 0.707): 2 Al at 3.42 Å, 14 Mg at 3.46–4.14 Å, 2 Ba at 4.92 Å
   Mg (0.000, 0.263, 0.936): 1 Al at 2.91 Å, 6 Mg at 2.95–3.28 Å, 2 Ba at 3.64–4.10 Å
   Mg (0.500, 0.750, 0.572): 2 Al at 2.95 Å, 6 Mg at 3.11–3.46 Å, 2 Ba at 3.48 Å
   Mg (0.500, 0.500, 0.790): 4 Mg at 3.36–3.46 Å, 4 Ba at 4.14 Å
   Mg (0.500, 0.000, 0.879): 8 Mg at 3.07–3.36 Å, 2 Ba at 3.46 Å
   Al (0.000, 0.500, 0.607): 6 Mg at 2.91–2.95 Å, 2 Ba at 3.42 Å
2) Pm, 213.7 Å³ per formula unit, relative energy 0 meV/atom; a = 5.716 Å, b = 4.874 Å, c = 7.676 Å, β = 92.5 °
   Ba (0.317, 0.000, 0.521): 14 Mg at 3.51–4.44 Å, 2 Al at 3.52 Å, 2 Ba at 4.87 Å
   Mg (0.142, 0.500, 0.189): 1 Al at 2.87 Å, 7 Mg at 3.02–3.39 Å, 2 Ba at 3.63 Å
   Mg (0.626, 0.500, 0.956): 2 Al at 3.00–3.12 Å, 8 Mg at 3.02–3.39 Å, 2 Ba at 4.44 Å
   Mg (0.827, 0.500, 0.504): 1 Al at 2.88 Å, 5 Mg at 3.08–3.30 Å, 4 Ba at 3.71–3.81 Å
   Mg (0.315, 0.000, 0.002): 2 Al at 3.00 Å, 8 Mg at 3.02–3.46 Å, 2 Ba at 3.69–3.98 Å
   Mg (0.840, 0.000, 0.793): 2 Al at 2.94 Å, 7 Mg at 3.02–3.46 Å, 2 Ba at 3.51–3.57 Å
   Mg (0.803, 0.000, 0.219): 9 Mg at 3.13–3.43 Å, 2 Ba at 3.66–3.69 Å
   Al (0.129, 0.500, 0.815): 8 Mg at 2.87–3.12 Å, 2 Ba at 3.52 Å

---

Polymorphs of BaMg6AlO8 (±10 kJ/mol)

A) Pm, 243.2 Å³ per formula unit, relative energy 106.4 kJ/mol; a = 5.875 Å, b = 3.990 Å, c = 10.391 Å, β = 93.1 °
   Ba: 5 O at 2.44–3.61 Å
   Mg: 4 to 5 O at 1.95–2.14 Å
   Al: 5 O at 1.76–2.00 Å
   O: 0 to 2 Al at 1.76–2.00 Å, 2 to 5 Mg at 1.95–2.14 Å, 0 to 2 Ba at 2.44–3.61 Å
B) P4mm, 188.6 Å³ per formula unit, relative energy 0.0 kJ/mol; a = 4.062 Å, c = 11.429 Å
   Ba: 5 O at 2.60–3.12 Å
   Mg: 5 to 6 O at 1.96–2.41 Å
   Al: 5 O at 1.87–2.03 Å
   O: 1 to 6 Mg at 1.96–2.41 Å, 0 to 2 Al at 1.87–2.03 Å, 0 to 2 Ba at 2.60–3.12 Å

---

Polymorphs of BaMg6Bi (±5 kJ/mol)

A) Amm2, 226.1 Å³ per formula unit, relative energy 19.4 kJ/mol
   Ba: 14 Mg at 3.46–4.28 Å, 2 Bi at 3.47 Å, 2 Ba at 4.96 Å
   Mg: 4 to 8 Mg at 2.94–3.46 Å, 0 to 2 Bi at 3.07–3.56 Å, 2 to 4 Ba at 3.46–4.28 Å
   Bi: 8 Mg at 3.07–3.56 Å, 2 Ba at 3.47 Å
B) P1, 230.6 Å³ per formula unit, relative energy 0.0 kJ/mol
   Ba: 2 Bi at 3.34–3.56 Å, 13 Mg at 3.50–4.38 Å, 2 Ba at 5.13 Å
   Mg: 2 to 9 Mg at 2.98–3.48 Å, 0 to 2 Bi at 2.90–3.44 Å, 1 to 4 Ba at 3.50–4.38 Å
   Bi: 6 to 7 Mg at 2.90–3.44 Å, 2 Ba at 3.34–3.56 Å

---

Polymorphs of BaMg6C

A) Amm2, 190.7 Å³ per formula unit, energy above the lowest 0.0 kJ/mol
   Ba: 10 Mg at 3.31–4.12 Å, 2 Ba at 3.44 Å
   Mg: 2 C at 2.23 Å, 8 Mg at 2.76–3.44 Å, 1 Ba at 3.31 Å
   Mg: 10 Mg at 3.25–3.44 Å, 2 Ba at 4.12 Å
   Mg: 1 C at 2.41 Å, 8 Mg at 2.75–3.44 Å, 2 Ba at 3.54 Å
   Mg: 10 Mg at 3.16–3.44 Å, 2 Ba at 3.71 Å
   C: 6 Mg at 2.23–2.41 Å

B) Amm2, 210.2 Å³ per formula unit, energy above the lowest 47.3 kJ/mol
   Ba: 10 Mg at 3.48–4.15 Å, 2 Ba at 3.58 Å
   Mg: 1 C at 2.28 Å, 8 Mg at 2.83–3.48 Å
   Mg: 2 C at 2.29 Å, 4 Mg at 2.64–3.10 Å, 2 Ba at 3.74 Å
   Mg: 6 Mg at 2.92–3.06 Å, 2 Ba at 3.48 Å
   Mg: 6 Mg at 2.92–3.48 Å, 4 Ba at 4.15 Å
   C: 6 Mg at 2.28 Å

---

Polymorphs of BaMg6CO8 (±10 kJ/mol)

A) P1, 188.5 Å³ per formula unit, relative energy 269.9 kJ/mol; a = 4.133 Å, b = 4.133 Å, c = 11.034 Å, α = 90.2 °, β = 90.6 °, γ = 90.6 °
   Ba: 5 O at 2.51–2.68 Å
   Mg: 5 to 6 O at 1.97–2.21 Å
   C: 3 O at 1.45–1.54 Å
   O: 0 to 1 C at 1.45–1.54 Å, 3 to 6 Mg at 1.97–2.21 Å, 0 to 2 Ba at 2.51–2.68 Å

B) P1, 184.9 Å³ per formula unit, relative energy 0.0 kJ/mol; a = 4.085 Å, b = 4.087 Å, c = 11.238 Å, α = 99.7 °, β = 91.4 °, γ = 90.5 °
   Ba: 9 O at 2.59–3.47 Å
   Mg: 5 to 6 O at 1.97–2.49 Å
   C: 2 O at 1.29–1.32 Å
   O: 0 to 6 Mg at 1.97–2.49 Å, 0 to 4 Ba at 2.59–3.47 Å, 0 to 1 C at 1.29–1.32 Å

---

Polymorphs of BaMg6Co (±5 kJ/mol)

A) Amm2, 208.8 Å³ per formula unit, relative energy 0.0 kJ/mol
   Ba: 14 Mg at 3.46–4.07 Å, 2 Co at 3.46 Å, 2 Ba at 4.88 Å
   Mg: 1 Co at 2.60 Å, 6 Mg at 2.89–3.17 Å, 2 Ba at 3.68–4.01 Å
   Mg: 2 Co at 2.83 Å, 6 Mg at 2.86–3.37 Å, 2 Ba at 3.46 Å
   Mg: 4 Mg at 3.29–3.37 Å, 4 Ba at 4.07 Å
   Mg: 8 Mg at 3.03–3.29 Å, 2 Ba at 3.47 Å
   Co: 6 Mg at 2.60–2.83 Å, 2 Ba at 3.46 Å

B) Amm2, 208.6 Å³ per formula unit, relative energy 3.5 kJ/mol
   Ba: 12 Mg at 3.36–4.10 Å, 2 Co at 3.45 Å, 2 Ba at 4.62 Å
   Mg: 1 Co at 2.72 Å, 6 Mg at 2.91–3.13 Å, 2 Ba at 3.78 Å
   Mg: 4 Mg at 3.20 Å, 2 Co at 3.26 Å, 4 Ba at 4.10 Å
   Mg: 2 Co at 2.79 Å, 7 Mg at 2.91–3.25 Å, 1 Ba at 3.36 Å
   Mg: 6 Mg at 3.01–3.25 Å, 2 Ba at 3.40 Å
   Co: 8 Mg at 2.72–3.26 Å, 2 Ba at 3.45 Å